# Relaxed crystal structures (computed, machine-learned potential, ±5 kJ/mol per atom)

LiMnSiO4
Space group P2_12_12_1 (No. 19), 28 atoms in the conventional cell
Cell: a = 4.728 Å, b = 5.891 Å, c = 9.844 Å
Li ×4 at 0.5005 0.7710 0.2487; neighbours 6 O at 2.06–2.21 Å
Mn ×4 at 0.4793 0.4958 0.9758; neighbours 6 O at 1.89–2.33 Å
Si ×4 at 0.9348 0.5211 0.1568; neighbours 4 O at 1.61–1.65 Å
O ×4 at 0.8149 0.5154 0.3117; neighbours 1 Si at 1.63 Å, 1 Mn at 1.89 Å, 2 Li at 2.16–2.21 Å
O ×4 at 0.2744 0.5128 0.1457; neighbours 1 Si at 1.61 Å, 1 Mn at 1.94 Å, 2 Li at 2.06–2.12 Å
O ×4 at 0.7310 0.6858 0.5777; neighbours 1 Si at 1.65 Å, 2 Mn at 2.01–2.15 Å, 1 Li at 2.15 Å
O ×4 at 0.7819 0.7440 0.0888; neighbours 1 Si at 1.64 Å, 2 Mn at 1.90–2.33 Å, 1 Li at 2.07 Å
Volume 68.6 Å³ per formula unit, formation energy -1774 kJ/mol

GaSe
Space group C2/m (No. 12), 16 atoms in the conventional cell
Cell: a = 6.511 Å, b = 3.758 Å, c = 16.030 Å, β = 97.94 °
Ga ×4 at 0.0257 0.0000 0.0766; neighbours 1 Ga at 2.43 Å, 3 Se at 2.45 Å
Ga ×4 at 0.5255 0.0000 0.5766; neighbours 1 Ga at 2.43 Å, 3 Se at 2.46 Å
Se ×4 at 0.1158 0.0000 0.3507; neighbours 3 Ga at 2.46 Å
Se ×4 at 0.2822 0.0000 0.8507; neighbours 3 Ga at 2.45 Å
Volume 48.6 Å³ per formula unit, formation energy -137 kJ/mol

FeSbO4
Space group Cmm2 (No. 35), 36 atoms in the conventional cell
Cell: a = 6.488 Å, b = 6.565 Å, c = 9.196 Å
Fe ×2 at 0.0000 0.0000 0.8425; neighbours 6 O at 1.92–2.06 Å
Fe ×2 at 0.5000 0.0000 0.3250; neighbours 6 O at 1.97–2.10 Å
Fe ×2 at 0.0000 0.0000 0.1666; neighbours 6 O at 1.99–2.03 Å
Sb ×2 at 0.0000 0.0000 0.4961; neighbours 6 O at 1.93–2.00 Å
Sb ×2 at 0.5000 0.0000 0.0044; neighbours 6 O at 1.95–2.03 Å
Sb ×2 at 0.0000 0.5000 0.6658; neighbours 6 O at 1.96–1.98 Å
O ×4 at 0.0000 0.6917 0.8310; neighbours 2 Sb at 1.97–2.03 Å, 1 Fe at 2.03 Å
O ×4 at 0.8041 0.0000 0.3381; neighbours 1 Sb at 1.93 Å, 2 Fe at 1.98–2.03 Å
O ×4 at 0.0000 0.3035 0.1636; neighbours 1 Sb at 1.95 Å, 2 Fe at 1.97–1.99 Å
O ×4 at 0.1941 0.0000 0.6646; neighbours 2 Sb at 1.98 Å, 1 Fe at 2.06 Å
O ×4 at 0.0000 0.6960 0.5050; neighbours 2 Sb at 1.96–2.00 Å, 1 Fe at 2.10 Å
O ×4 at 0.8015 0.0000 0.9975; neighbours 2 Fe at 1.92–2.02 Å, 1 Sb at 1.96 Å
Volume 65.3 Å³ per formula unit, formation energy -980 kJ/mol

Mn3Fe2Sb3O16
Space group Cm (No. 8), 48 atoms in the conventional cell
Cell: a = 10.394 Å, b = 5.905 Å, c = 8.891 Å, β = 90.92 °
Mn ×2 at 0.1702 0.0000 0.2139; neighbours 6 O at 1.91–2.20 Å
Mn ×4 at 0.0859 0.7476 0.7102; neighbours 6 O at 1.89–1.97 Å
Fe ×2 at 0.3245 0.0000 0.5019; neighbours 6 O at 1.94–2.16 Å
Fe ×2 at 0.1563 0.5000 0.9932; neighbours 6 O at 1.97–2.10 Å
Sb ×4 at 0.4186 0.2480 0.2120; neighbours 6 O at 1.96–2.01 Å
Sb ×2 at 0.3348 0.5000 0.7121; neighbours 6 O at 1.97–2.04 Å
O ×4 at 0.4184 0.2517 0.6035; neighbours 1 Sb at 1.97 Å, 1 Mn at 1.97 Å, 1 Fe at 1.99 Å
O ×2 at 0.4817 0.0000 0.3451; neighbours 2 Sb at 1.99 Å, 1 Fe at 2.16 Å
O ×2 at 0.3488 0.0000 0.0852; neighbours 2 Sb at 1.98 Å, 1 Mn at 2.20 Å
O ×2 at 0.4903 0.5000 0.3291; neighbours 2 Sb at 1.96 Å, 1 Mn at 2.15 Å
O ×2 at 0.0071 0.0000 0.8168; neighbours 2 Mn at 1.95 Å, 1 Sb at 2.01 Å
O ×4 at 0.2619 0.2169 0.3333; neighbours 1 Mn at 1.91 Å, 1 Sb at 1.98 Å, 1 Fe at 2.07 Å
O ×2 at 0.3362 0.5000 0.0934; neighbours 2 Sb at 2.01 Å, 1 Fe at 2.06 Å
O ×2 at 0.1609 0.0000 0.6043; neighbours 2 Mn at 1.93 Å, 1 Fe at 1.94 Å
O ×4 at 0.2344 0.7216 0.8347; neighbours 1 Mn at 1.89 Å, 1 Sb at 2.01 Å, 1 Fe at 2.10 Å
O ×2 at 0.1623 0.5000 0.5990; neighbours 2 Mn at 1.94 Å, 1 Sb at 2.04 Å
O ×4 at 0.0821 0.7553 0.1043; neighbours 1 Mn at 1.96 Å, 1 Sb at 1.96 Å, 1 Fe at 1.97 Å
O ×2 at 0.0242 0.5000 0.8256; neighbours 2 Mn at 1.90 Å, 1 Fe at 2.01 Å
Volume 272.8 Å³ per formula unit, formation energy -3754 kJ/mol

Ba2MgLaNbO6
Space group P1 (No. 1), 11 atoms in the conventional cell
Cell: a = 5.636 Å, b = 5.697 Å, c = 6.415 Å, α = 113.86 °, β = 107.08 °, γ = 90.07 °
Ba ×1 at 0.0811 0.2106 0.4479; neighbours 7 O at 2.63–3.04 Å
Ba ×1 at 0.7781 0.8152 0.6671; neighbours 8 O at 2.76–3.53 Å
La ×1 at 0.4775 0.0454 0.1374; neighbours 6 O at 2.32–2.55 Å
Mg ×1 at 0.5447 0.4323 0.8845; neighbours 5 O at 2.01–2.12 Å
Nb ×1 at 0.0869 0.5198 0.0667; neighbours 5 O at 1.87–2.15 Å
O ×1 at 0.3118 0.7951 0.3292; neighbours 1 Nb at 1.87 Å, 1 La at 2.55 Å, 2 Ba at 2.65–2.84 Å
O ×1 at 0.6480 0.3104 0.5826; neighbours 1 Mg at 2.04 Å, 1 La at 2.50 Å, 4 Ba at 2.76–3.13 Å
O ×1 at 0.2391 0.2041 0.8738; neighbours 1 Nb at 2.08 Å, 1 Mg at 2.12 Å, 1 La at 2.32 Å, 2 Ba at 2.63–3.00 Å
O ×1 at 0.8003 0.2710 0.0595; neighbours 1 Mg at 2.02 Å, 1 Nb at 2.13 Å, 1 La at 2.50 Å, 2 Ba at 2.68–2.76 Å
O ×1 at 0.7926 0.7550 0.1012; neighbours 1 Mg at 2.01 Å, 1 Nb at 2.14 Å, 1 La at 2.43 Å, 3 Ba at 2.74–3.53 Å
O ×1 at 0.2400 0.6412 0.8502; neighbours 1 Mg at 2.10 Å, 1 Nb at 2.15 Å, 1 La at 2.37 Å, 2 Ba at 2.64–2.88 Å
Volume 178.3 Å³ per formula unit, formation energy -2989 kJ/mol

WTc2Si
Space group Fm-3m (No. 225), 16 atoms in the conventional cell
Cell: a = 6.061 Å
Si ×4 at 0.5000 0.5000 0.0000; neighbours 8 Tc at 2.62 Å, 6 W at 3.03 Å
Tc ×8 at 0.2500 0.7500 0.2500; neighbours 4 W at 2.62 Å, 4 Si at 2.62 Å, 6 Tc at 3.03 Å
W ×4 at 0.5000 0.0000 0.0000; neighbours 8 Tc at 2.62 Å, 6 Si at 3.03 Å
Volume 55.7 Å³ per formula unit, formation energy -104 kJ/mol

VNiSi
Space group Pnma (No. 62), 12 atoms in the conventional cell
Cell: a = 5.984 Å, b = 3.543 Å, c = 6.896 Å
V ×4 at 0.0260 0.7500 0.1672; neighbours 5 Si at 2.51–2.57 Å, 6 Ni at 2.75–2.80 Å, 6 V at 2.92–3.54 Å
Si ×4 at 0.2701 0.7500 0.8711; neighbours 4 Ni at 2.26–2.30 Å, 5 V at 2.51–2.57 Å
Ni ×4 at 0.1458 0.7500 0.5605; neighbours 4 Si at 2.26–2.30 Å, 2 Ni at 2.62 Å, 6 V at 2.75–2.80 Å
Volume 36.5 Å³ per formula unit, formation energy -168 kJ/mol

MnNiAs
Space group F-43m (No. 216), 12 atoms in the conventional cell
Cell: a = 5.626 Å
Mn ×4 at 0.0000 0.0000 0.0000; neighbours 4 Ni at 2.44 Å, 6 As at 2.81 Å
Ni ×4 at 0.7500 0.7500 0.2500; neighbours 4 Mn at 2.44 Å, 4 As at 2.44 Å
As ×4 at 0.0000 0.5000 0.0000; neighbours 4 Ni at 2.44 Å, 6 Mn at 2.81 Å
Volume 44.5 Å³ per formula unit, formation energy -110 kJ/mol